Relaxed crystal structures (computed, ±1.2 kcal/mol per atom)

W3C15Te2O15
Space group P4_12_12 (No. 92), 140 atoms in the conventional cell
Cell: a = 10.711 Å, c = 20.776 Å
Te ×8 at 0.5347 0.6189 0.7832
W ×8 at 0.3144 0.2768 0.8016
W ×4 at 0.7123 0.2877 0.2500
C ×8 at 0.2248 0.6525 0.8379
C ×4 at 0.3468 0.3468 0.5000
C ×8 at 0.6114 0.1431 0.2905
C ×8 at 0.6590 0.2106 0.4763
C ×8 at 0.7710 0.3644 0.8905
C ×8 at 0.1678 0.6310 0.0507
C ×8 at 0.2241 0.4985 0.2006
C ×8 at 0.6474 0.6193 0.3830
O ×8 at 0.6842 0.8781 0.8639
O ×8 at 0.1233 0.9330 0.3208
O ×8 at 0.3624 0.0285 0.1991
O ×8 at 0.9416 0.5596 0.9398
O ×8 at 0.5535 0.2551 0.6429
O ×8 at 0.8059 0.3991 0.7027
O ×8 at 0.7197 0.9142 0.1859
O ×4 at 0.9219 0.0781 0.2500
Volume 595.9 Å³ per formula unit, formation energy -556 kcal/mol

---

Nb4N3
Space group I4/mmm (No. 139), 14 atoms in the conventional cell
Cell: a = 4.379 Å, c = 8.567 Å
Nb ×4 at 0.5000 0.0000 0.0000
Nb ×4 at 0.5000 0.5000 0.2410
N ×4 at 0.5000 0.0000 0.2500
N ×2 at 0.5000 0.5000 0.5000
Volume 82.1 Å³ per formula unit, formation energy -173 kcal/mol

---

Cr2V3Sb3O16
Space group P1 (No. 1), 24 atoms in the conventional cell
Cell: a = 5.982 Å, b = 5.988 Å, c = 8.950 Å, α = 89.19 °, β = 89.46 °, γ = 60.16 °
V ×1 at 0.8289 0.8266 0.2053
V ×1 at 0.6527 0.2225 0.7330
V ×1 at 0.1252 0.6883 0.6916
Cr ×1 at 0.6674 0.6614 0.4854
Cr ×1 at 0.3350 0.3368 0.9865
Sb ×1 at 0.8271 0.3284 0.2113
Sb ×1 at 0.3304 0.8262 0.2101
Sb ×1 at 0.1843 0.1610 0.7081
O ×1 at 0.8423 0.3364 0.6052
O ×1 at 0.5169 0.5147 0.3458
O ×1 at 0.6563 0.6550 0.0909
O ×1 at 0.9998 0.9956 0.3207
O ×1 at 0.0018 0.0012 0.8124
O ×1 at 0.3392 0.8272 0.6047
O ×1 at 0.9483 0.5140 0.3359
O ×1 at 0.5175 0.9445 0.3359
O ×1 at 0.1619 0.1636 0.0978
O ×1 at 0.8461 0.8178 0.5969
O ×1 at 0.4884 0.0518 0.8419
O ×1 at 0.0590 0.4783 0.8371
O ×1 at 0.3465 0.3424 0.6025
O ×1 at 0.6618 0.1660 0.1060
O ×1 at 0.4969 0.4768 0.8464
O ×1 at 0.1661 0.6630 0.1042
Volume 278.0 Å³ per formula unit, formation energy -1103 kcal/mol

---

SrNiPrEuO6
Space group F-43m (No. 216), 40 atoms in the conventional cell
Cell: a = 7.999 Å
Sr ×4 at 0.7500 0.7500 0.2500
Pr ×4 at 0.7500 0.7500 0.7500
Eu ×4 at 0.5000 0.0000 0.0000
Ni ×4 at 0.0000 0.5000 0.5000
O ×24 at 0.7296 0.0000 0.5000
Volume 128.0 Å³ per formula unit, formation energy -591 kcal/mol

---

CuEuW2O8
Space group P-1 (No. 2), 24 atoms in the conventional cell
Cell: a = 7.194 Å, b = 7.298 Å, c = 7.374 Å, α = 114.93 °, β = 116.00 °, γ = 91.12 °
Eu ×2 at 0.1776 0.2776 0.4463
Cu ×2 at 0.2335 0.7087 0.9953
W ×2 at 0.2724 0.3009 0.0291
W ×2 at 0.6512 0.1115 0.3026
O ×2 at 0.1879 0.3542 0.7950
O ×2 at 0.4651 0.5392 0.2596
O ×2 at 0.8574 0.0143 0.2012
O ×2 at 0.7170 0.0205 0.5022
O ×2 at 0.1770 0.6314 0.5468
O ×2 at 0.4852 0.8284 0.0129
O ×2 at 0.0580 0.3117 0.0955
O ×2 at 0.3910 0.1746 0.2647
Volume 152.7 Å³ per formula unit, formation energy -648 kcal/mol

---

Li2FeP2S6
Space group P312 (No. 149), 11 atoms in the conventional cell
Cell: a = 5.988 Å, c = 6.480 Å
Li ×1 at 0.6667 0.3333 0.0000
Li ×1 at 0.6667 0.3333 0.5000
Fe ×1 at 0.3333 0.6667 0.5000
P ×2 at 0.0000 0.0000 0.6697
S ×6 at 0.6676 0.6776 0.7462
Volume 201.2 Å³ per formula unit, formation energy -196 kcal/mol

---

Mg7H2Si4O16
Space group Pmma (No. 51), 58 atoms in the conventional cell
Cell: a = 11.426 Å, b = 5.736 Å, c = 8.169 Å
Mg ×2 at 0.5000 0.5000 0.5000
Mg ×2 at 0.0000 0.0000 0.0000
Mg ×2 at 0.7500 0.5000 0.5457
Mg ×8 at 0.6144 0.7538 0.2483
Si ×4 at 0.6192 0.5000 0.8914
Si ×4 at 0.1239 0.0000 0.3879
H ×2 at 0.7500 0.5000 0.1431
H ×2 at 0.2500 0.0000 0.9008
O ×2 at 0.7500 0.5000 0.2620
O ×2 at 0.2500 0.0000 0.7812
O ×2 at 0.7500 0.5000 0.7907
O ×2 at 0.2500 0.0000 0.2945
O ×4 at 0.4850 0.5000 0.2508
O ×4 at 0.9873 0.0000 0.7386
O ×8 at 0.6245 0.7595 0.4992
O ×8 at 0.1177 0.2703 0.9950
Volume 267.7 Å³ per formula unit, formation energy -1967 kcal/mol

---

Na6Zn2Zr6Si5S7O48
Space group P1 (No. 1), 222 atoms in the conventional cell
Cell: a = 8.893 Å, b = 15.316 Å, c = 22.698 Å, α = 89.66 °, β = 89.92 °, γ = 89.87 °
Na: neighbours 5 to 8 O at 2.25–3.04 Å
Zr: neighbours 6 O at 1.90–2.30 Å
Zn: neighbours 3 to 6 O at 1.86–2.29 Å
Si: neighbours 4 O at 1.56–1.68 Å
S: neighbours 4 O at 1.43–1.52 Å
O: neighbours 0 to 1 S at 1.43–1.52 Å, 0 to 1 Zr at 1.90–2.30 Å, 0 to 1 Si at 1.56–1.68 Å, 0 to 3 Na at 2.25–3.04 Å, 0 to 1 Zn at 1.86–2.29 Å
Volume 1030.4 Å³ per formula unit, formation energy -4289 kcal/mol

---

### CaGaSi
Space group P-6m2 (No. 187), 3 atoms in the conventional cell
Cell: a = 4.122 Å, c = 4.355 Å
Ca ×1 at 0.3333 0.6667 0.5000
Ga ×1 at 0.6667 0.3333 0.0000
Si ×1 at 0.0000 0.0000 0.0000
Volume 64.1 Å³ per formula unit, formation energy -30 kcal/mol

### Rb2HgYBr6
Space group Fm-3m (No. 225), 40 atoms in the conventional cell
Cell: a = 11.391 Å
Rb ×8 at 0.7500 0.2500 0.2500
Y ×4 at 0.0000 0.0000 0.0000
Hg ×4 at 0.0000 0.5000 0.0000
Br ×24 at 0.7418 0.5000 0.0000
Volume 369.5 Å³ per formula unit, formation energy -374 kcal/mol